## Relaxed crystal structures (computed, machine-learned potential, ±0.03 eV/atom)

Mg6MnVO8
Space group P4/mmm (No. 123), 16 atoms in the conventional cell
Cell: a = 4.240 Å, c = 8.477 Å
Mg ×1 at 0.5000 0.5000 0.5000; neighbours 6 O at 2.05–2.12 Å
Mg ×1 at 0.0000 0.0000 0.5000; neighbours 6 O at 2.09–2.12 Å
Mg ×4 at 0.5000 0.0000 0.2534; neighbours 6 O at 2.09–2.15 Å
Mn ×1 at 0.5000 0.5000 0.0000; neighbours 6 O at 2.12–2.18 Å
V ×1 at 0.0000 0.0000 0.0000; neighbours 6 O at 2.12–2.15 Å
O ×2 at 0.5000 0.5000 0.2576; neighbours 5 Mg at 2.05–2.12 Å, 1 Mn at 2.18 Å
O ×2 at 0.0000 0.0000 0.2538; neighbours 5 Mg at 2.09–2.12 Å, 1 V at 2.15 Å
O ×2 at 0.5000 0.0000 0.0000; neighbours 2 Mn at 2.12 Å, 2 V at 2.12 Å, 2 Mg at 2.15 Å
O ×2 at 0.5000 0.0000 0.5000; neighbours 6 Mg at 2.09–2.12 Å
Volume 152.4 Å³ per formula unit, formation energy -2.844 eV/atom

MgMn2V2O7
Space group P1 (No. 1), 12 atoms in the conventional cell
Cell: a = 5.305 Å, b = 5.453 Å, c = 5.468 Å, α = 110.39 °, β = 97.32 °, γ = 92.54 °
Mg ×1 at 0.8587 0.6891 0.5646; neighbours 6 O at 1.99–2.27 Å
Mn ×1 at 0.0357 0.8284 0.1764; neighbours 6 O at 2.07–2.31 Å
Mn ×1 at 0.0207 0.2224 0.8595; neighbours 6 O at 2.03–2.37 Å
V ×1 at 0.3883 0.7526 0.7565; neighbours 5 O at 1.79–2.09 Å
V ×1 at 0.6249 0.2000 0.2501; neighbours 5 O at 1.71–2.11 Å
O ×1 at 0.8499 0.4417 0.1888; neighbours 1 V at 1.88 Å, 1 Mg at 2.02 Å, 2 Mn at 2.12–2.31 Å
O ×1 at 0.1910 0.8984 0.5647; neighbours 1 V at 1.79 Å, 1 Mg at 2.06 Å, 2 Mn at 2.07–2.25 Å
O ×1 at 0.1265 0.5656 0.8144; neighbours 1 V at 1.81 Å, 2 Mn at 2.03–2.13 Å, 1 Mg at 2.14 Å
O ×1 at 0.7610 0.0346 0.4403; neighbours 1 V at 1.71 Å, 2 Mn at 2.24–2.37 Å, 1 Mg at 2.27 Å
O ×1 at 0.5209 0.4890 0.5118; neighbours 2 V at 1.83–1.88 Å, 1 Mg at 1.99 Å
O ×1 at 0.2983 0.0665 0.0712; neighbours 2 V at 1.86–2.09 Å, 2 Mn at 2.13–2.14 Å
O ×1 at 0.7241 0.9187 0.9090; neighbours 2 V at 1.91–2.11 Å, 1 Mg at 2.10 Å, 2 Mn at 2.25–2.34 Å
Volume 146.4 Å³ per formula unit, formation energy -2.355 eV/atom

Mg2MnWO6
Space group P2_1/c (No. 14), 20 atoms in the conventional cell
Cell: a = 5.158 Å, b = 5.324 Å, c = 9.258 Å, β = 123.87 °
Mg ×4 at 0.7306 0.9574 0.7286; neighbours 6 O at 2.03–2.48 Å
Mn ×2 at 0.5000 0.5000 0.5000; neighbours 6 O at 2.04–2.25 Å
W ×2 at 0.0000 0.0000 0.5000; neighbours 6 O at 1.89–1.94 Å
O ×4 at 0.2480 0.7020 0.5943; neighbours 1 W at 1.92 Å, 2 Mg at 2.05–2.48 Å, 1 Mn at 2.21 Å
O ×4 at 0.6368 0.8332 0.4535; neighbours 1 W at 1.89 Å, 2 Mg at 2.03–2.41 Å, 1 Mn at 2.04 Å
O ×4 at 0.9009 0.5957 0.7718; neighbours 1 W at 1.94 Å, 2 Mg at 2.04–2.06 Å, 1 Mn at 2.25 Å
Volume 105.5 Å³ per formula unit, formation energy -2.541 eV/atom